Relaxed crystal structures (computed, from a machine-learned potential, ±1.2 kcal/mol per atom)

CuNi3C8O24
Space group P-1 (No. 2), 36 atoms in the conventional cell
Cell: a = 7.297 Å, b = 7.864 Å, c = 9.634 Å, α = 66.08 °, β = 78.68 °, γ = 68.98 °
Cu ×1 at 0.5000 0.0000 0.0000; neighbours 4 O at 1.88–2.06 Å
Ni ×1 at 0.0000 0.0000 0.0000; neighbours 6 O at 1.93–2.18 Å
Ni ×1 at 0.5000 0.0000 0.5000; neighbours 4 O at 1.76–1.83 Å
Ni ×1 at 0.0000 0.0000 0.5000; neighbours 4 O at 1.70–1.87 Å
C ×2 at 0.1847 0.0802 0.2072; neighbours 3 O at 1.26–1.29 Å
C ×2 at 0.3427 0.9760 0.7686; neighbours 3 O at 1.26–1.32 Å
C ×2 at 0.1436 0.5827 0.2375; neighbours 2 O at 1.15–1.17 Å
C ×2 at 0.3480 0.4247 0.7598; neighbours 2 O at 1.15 Å
O ×2 at 0.1026 0.6816 0.1115; neighbours 1 C at 1.17 Å, 1 Ni at 2.18 Å
O ×2 at 0.5037 0.3293 0.8048; neighbours 1 C at 1.17 Å
O ×2 at 0.5811 0.2015 0.3824; neighbours 1 O at 1.44 Å, 1 Ni at 1.76 Å
O ×2 at 0.0218 0.1610 0.5673; neighbours 1 Ni at 1.70 Å
O ×2 at 0.1852 0.4826 0.3597; neighbours 1 C at 1.15 Å
O ×2 at 0.1934 0.5182 0.7161; neighbours 1 C at 1.15 Å
O ×2 at 0.3184 0.1424 0.1117; neighbours 1 C at 1.29 Å, 1 Cu at 1.88 Å
O ×2 at 0.2798 0.0029 0.8930; neighbours 1 C at 1.27 Å, 1 Cu at 2.06 Å, 1 Ni at 2.10 Å
O ×2 at 0.1686 0.0962 0.3372; neighbours 1 C at 1.29 Å, 1 Ni at 1.87 Å
O ×2 at 0.4046 0.0955 0.6536; neighbours 1 C at 1.26 Å, 1 Ni at 1.83 Å
O ×2 at 0.0736 0.0087 0.1778; neighbours 1 C at 1.26 Å, 1 Ni at 1.93 Å
O ×2 at 0.3444 0.8090 0.7650; neighbours 1 C at 1.32 Å, 1 O at 1.44 Å
Volume 470.9 Å³ per formula unit, formation energy -874 kcal/mol

---

ErTiClO3
Space group C2/m (No. 12), 24 atoms in the conventional cell
Cell: a = 9.689 Å, b = 3.873 Å, c = 9.690 Å, β = 106.85 °
Er ×4 at 0.2209 0.5000 0.2021; neighbours 4 O at 2.15–2.45 Å, 4 Cl at 2.78–3.10 Å
Ti ×4 at 0.1190 0.0000 0.4296; neighbours 6 O at 1.83–2.10 Å
Cl ×4 at 0.3871 0.0000 0.0963; neighbours 4 Er at 2.78–3.10 Å
O ×4 at 0.1497 0.0000 0.2488; neighbours 1 Ti at 1.86 Å, 2 Er at 2.15 Å
O ×4 at 0.3319 0.0000 0.5658; neighbours 3 Ti at 1.99–2.10 Å, 1 Er at 2.45 Å
O ×4 at 0.0786 0.0000 0.6254; neighbours 2 Ti at 1.83–2.05 Å, 1 Er at 2.16 Å
Volume 87.0 Å³ per formula unit, formation energy -472 kcal/mol

---

Hg2Xe3Te4O4F26
Space group P2_1/c (No. 14), 78 atoms in the conventional cell
Cell: a = 8.980 Å, b = 17.990 Å, c = 9.779 Å, β = 121.90 °
Hg ×4 at 0.4339 0.3942 0.4595; neighbours 3 O at 2.02–2.76 Å, 2 F at 2.61 Å
Te ×4 at 0.1522 0.2536 0.4351; neighbours 1 O at 1.82 Å, 5 F at 1.83 Å
Te ×4 at 0.6648 0.4534 0.2892; neighbours 5 F at 1.83–1.85 Å, 1 O at 1.83 Å
Xe ×4 at 0.6475 0.3093 0.9029; neighbours 2 F at 2.00 Å
Xe ×2 at 0.0000 0.5000 0.0000; neighbours 2 F at 2.00 Å
O ×4 at 0.3135 0.3270 0.5368; neighbours 1 Te at 1.82 Å, 1 Hg at 2.02 Å
O ×4 at 0.5697 0.4693 0.4126; neighbours 1 Te at 1.83 Å, 2 Hg at 2.03–2.76 Å
F ×4 at 0.6547 0.3940 0.7725; neighbours 1 Xe at 2.01 Å, 1 Hg at 2.62 Å
F ×4 at 0.6402 0.2263 0.0354; neighbours 1 Xe at 2.00 Å
F ×4 at 0.1562 0.4572 0.2201; neighbours 1 Xe at 2.00 Å, 1 Hg at 2.61 Å
F ×4 at 0.0104 0.2900 0.5022; neighbours 1 Te at 1.83 Å
F ×4 at 0.2734 0.2065 0.3558; neighbours 1 Te at 1.84 Å
F ×4 at 0.0213 0.3044 0.2438; neighbours 1 Te at 1.84 Å
F ×4 at 0.2648 0.1940 0.6161; neighbours 1 Te at 1.85 Å
F ×4 at 0.9919 0.1776 0.3424; neighbours 1 Te at 1.84 Å
F ×4 at 0.6332 0.3516 0.2769; neighbours 1 Te at 1.85 Å
F ×4 at 0.7007 0.5531 0.2832; neighbours 1 Te at 1.83 Å
F ×4 at 0.7638 0.4404 0.1674; neighbours 1 Te at 1.84 Å
F ×4 at 0.4519 0.4603 0.0980; neighbours 1 Te at 1.84 Å
F ×4 at 0.8859 0.4414 0.4658; neighbours 1 Te at 1.83 Å
Volume 670.6 Å³ per formula unit, formation energy -1370 kcal/mol

---

MgMoWS4
Space group Cm (No. 8), 14 atoms in the conventional cell
Cell: a = 5.466 Å, b = 3.156 Å, c = 27.101 Å, β = 92.51 °
Mg ×2 at 0.6278 0.5000 0.7004; neighbours 2 S at 2.67–2.75 Å
Mo ×2 at 0.9952 0.5000 0.8572; neighbours 6 S at 2.40 Å
W ×2 at 0.2588 0.5000 0.5406; neighbours 6 S at 2.40 Å
S ×2 at 0.5796 0.5000 0.4828; neighbours 3 W at 2.40 Å
S ×2 at 0.6743 0.5000 0.9148; neighbours 3 Mo at 2.40 Å
S ×2 at 0.6492 0.5000 0.7991; neighbours 3 Mo at 2.41 Å, 1 Mg at 2.67 Å
S ×2 at 0.6049 0.5000 0.5989; neighbours 3 W at 2.41 Å, 1 Mg at 2.75 Å
Volume 233.5 Å³ per formula unit, formation energy -121 kcal/mol

---

KCaCrH10C6O17
Space group P1 (No. 1), 144 atoms in the conventional cell
Cell: a = 10.839 Å, b = 10.992 Å, c = 13.680 Å, α = 89.73 °, β = 81.45 °, γ = 89.73 °
K: neighbours 7 to 9 O at 2.62–3.35 Å
Ca: neighbours 9 O at 2.37–2.73 Å
Cr: neighbours 6 O at 1.96–1.98 Å
H: neighbours 1 O at 0.96–0.98 Å
C: neighbours 2 O at 1.22–1.29 Å, 1 C at 1.54 Å
O: neighbours 0 to 1 C at 1.22–1.29 Å, 0 to 1 Cr at 1.96–1.98 Å, 0 to 2 Ca at 2.37–2.73 Å, 0 to 1 K at 2.62–3.35 Å, 0 to 2 H at 0.96–0.98 Å
Volume 403.0 Å³ per formula unit, formation energy -1229 kcal/mol

---

KSrLaMnO6
Space group P1 (No. 1), 10 atoms in the conventional cell
Cell: a = 5.797 Å, b = 5.833 Å, c = 5.854 Å, α = 60.55 °, β = 61.23 °, γ = 60.63 °
K ×1 at 0.2503 0.2630 0.2409; neighbours 12 O at 2.78–3.13 Å
Sr ×1 at 0.7373 0.7544 0.7392; neighbours 11 O at 2.53–3.38 Å
La ×1 at 0.9995 0.0076 0.9978; neighbours 6 O at 2.29–2.39 Å
Mn ×1 at 0.4970 0.5291 0.4773; neighbours 6 O at 1.75–1.94 Å
O ×1 at 0.2962 0.7105 0.7474; neighbours 1 Mn at 1.91 Å, 1 La at 2.29 Å, 2 Sr at 2.67–3.14 Å, 2 K at 2.78–3.13 Å
O ×1 at 0.7125 0.3546 0.1936; neighbours 1 Mn at 1.94 Å, 1 La at 2.31 Å, 2 Sr at 2.53–3.38 Å, 2 K at 2.84–3.02 Å
O ×1 at 0.7205 0.7226 0.3135; neighbours 1 Mn at 1.75 Å, 1 La at 2.35 Å, 2 Sr at 2.64–3.23 Å, 2 K at 2.93–2.99 Å
O ×1 at 0.3509 0.2239 0.7335; neighbours 1 Mn at 1.94 Å, 1 La at 2.39 Å, 2 Sr at 2.55–3.38 Å, 2 K at 2.84–3.09 Å
O ×1 at 0.7226 0.2256 0.7042; neighbours 1 Mn at 1.92 Å, 1 La at 2.38 Å, 2 Sr at 2.62–3.23 Å, 2 K at 2.97–3.04 Å
O ×1 at 0.2131 0.7086 0.3526; neighbours 1 Mn at 1.75 Å, 1 La at 2.38 Å, 1 Sr at 2.58 Å, 2 K at 2.87–3.07 Å
Volume 142.5 Å³ per formula unit, formation energy -513 kcal/mol

---

CsLi2H6N3
Space group Cm (No. 8), 48 atoms in the conventional cell
Cell: a = 12.173 Å, b = 8.612 Å, c = 6.664 Å, β = 90.07 °
Cs ×2 at 0.7925 0.5000 0.3272; neighbours 10 H at 2.93–3.40 Å, 3 N at 2.95–3.09 Å
Cs ×2 at 0.2068 0.5000 0.8253; neighbours 10 H at 2.93–3.40 Å, 3 N at 2.95–3.09 Å
Li ×4 at 0.9986 0.1546 0.9690; neighbours 3 N at 1.90–1.95 Å
Li ×4 at 0.0010 0.1547 0.4693; neighbours 3 N at 1.90–1.95 Å
H ×4 at 0.2751 0.3661 0.3092; neighbours 1 Cs at 3.16 Å
H ×4 at 0.7246 0.3666 0.8138; neighbours 1 Cs at 3.17 Å
H ×4 at 0.0535 0.5439 0.2331; neighbours 2 Cs at 3.26–3.32 Å
H ×4 at 0.9454 0.5440 0.7343; neighbours 2 Cs at 3.26–3.31 Å
H ×4 at 0.2232 0.6757 0.2820; neighbours 2 Cs at 2.93–3.40 Å
H ×4 at 0.7761 0.6761 0.7833; neighbours 2 Cs at 2.93–3.40 Å
N ×2 at 0.5611 0.5000 0.1367; neighbours 2 N at 1.32 Å, 2 Li at 1.90 Å, 1 Cs at 3.09 Å
N ×2 at 0.4382 0.5000 0.6365; neighbours 2 N at 1.32 Å, 2 Li at 1.90 Å, 1 Cs at 3.09 Å
N ×4 at 0.0780 0.8635 0.2214; neighbours 1 N at 1.32 Å, 2 Li at 1.91–1.95 Å, 1 Cs at 2.95 Å
N ×4 at 0.9213 0.8638 0.7212; neighbours 1 N at 1.32 Å, 2 Li at 1.91–1.95 Å, 1 Cs at 2.95 Å
Volume 174.6 Å³ per formula unit, formation energy 2 kcal/mol

---

Sn2Sb2S5
Space group Pnma (No. 62), 36 atoms in the conventional cell
Cell: a = 19.397 Å, b = 3.909 Å, c = 11.359 Å
Sn ×4 at 0.7045 0.7500 0.1585; neighbours 7 S at 2.68–3.26 Å
Sn ×4 at 0.5937 0.7500 0.4929; neighbours 7 S at 2.64–3.41 Å
Sb ×4 at 0.8714 0.7500 0.3720; neighbours 3 S at 2.43–2.53 Å
Sb ×4 at 0.9741 0.7500 0.7067; neighbours 5 S at 2.42–2.85 Å
S ×4 at 0.0759 0.7500 0.4282; neighbours 2 Sb at 2.67 Å, 1 Sn at 2.68 Å
S ×4 at 0.4782 0.7500 0.3704; neighbours 3 Sn at 2.64–2.86 Å, 2 Sb at 2.85 Å
S ×4 at 0.1723 0.7500 0.7487; neighbours 2 Sb at 2.53 Å, 3 Sn at 3.26–3.31 Å
S ×4 at 0.8680 0.7500 0.8185; neighbours 1 Sb at 2.42 Å, 4 Sn at 2.88–3.02 Å
S ×4 at 0.7697 0.7500 0.4963; neighbours 1 Sb at 2.43 Å, 3 Sn at 2.73–3.41 Å
Volume 215.3 Å³ per formula unit, formation energy -80 kcal/mol


Relaxed crystal structure (±3 kJ/mol per atom)

Ba2MgLuNbO6
Space group R3m (No. 160), 33 atoms in the conventional cell
Cell: a = 5.837 Å, c = 17.148 Å
Ba ×3; neighbours 9 O at 2.92–3.00 Å
Ba ×3; neighbours 9 O at 2.50–3.04 Å
Lu ×3; neighbours 6 O at 2.20–2.44 Å
Mg ×3; neighbours 3 O at 1.93 Å
Nb ×3; neighbours 6 O at 1.96–2.27 Å
O ×9; neighbours 1 Nb at 1.96 Å, 1 Lu at 2.20 Å, 3 Ba at 3.00–3.04 Å
O ×9; neighbours 1 Mg at 1.93 Å, 1 Nb at 2.27 Å, 1 Lu at 2.44 Å, 3 Ba at 2.50–2.92 Å
Volume 168.6 Å³ per formula unit, formation energy -2926 kJ/mol